## Relaxed crystal structures (computed, ±0.05 eV per atom)

Na2Ca2Al6H16Si9O38
Space group Fdd2 (No. 43), 584 atoms in the conventional cell
Cell: a = 18.322 Å, b = 56.453 Å, c = 6.519 Å
Na ×16 at 0.2831 0.4890 0.6218
Ca ×16 at 0.0226 0.4224 0.3700
Al ×16 at 0.4637 0.4696 0.6421
Al ×16 at 0.2984 0.3876 0.3589
Al ×16 at 0.2150 0.4481 0.3577
Si ×8 at 0.5000 0.0000 0.7548
Si ×16 at 0.2452 0.4184 0.9739
Si ×16 at 0.0958 0.4858 0.3825
Si ×16 at 0.1624 0.4033 0.5986
Si ×16 at 0.3491 0.4300 0.6019
H ×16 at 0.4714 0.4488 0.2505
H ×16 at 0.4367 0.4235 0.2577
H ×16 at 0.0895 0.4051 0.9746
H ×16 at 0.0165 0.3914 0.9928
H ×16 at 0.2017 0.4668 0.9448
H ×16 at 0.1496 0.4821 0.8067
H ×16 at 0.3806 0.3951 0.8872
H ×16 at 0.4447 0.3766 0.8636
O ×16 at 0.2294 0.4427 0.0967
O ×16 at 0.2610 0.3969 0.1264
O ×16 at 0.4831 0.4769 0.3895
O ×16 at 0.4273 0.4413 0.6584
O ×16 at 0.0837 0.3908 0.5792
O ×16 at 0.1786 0.4765 0.3895
O ×16 at 0.1547 0.4265 0.4516
O ×16 at 0.3619 0.4083 0.4455
O ×16 at 0.4065 0.4912 0.7378
O ×16 at 0.0413 0.4653 0.2975
O ×16 at 0.2292 0.3864 0.5419
O ×16 at 0.2948 0.4495 0.5035
O ×16 at 0.3134 0.4209 0.8180
O ×16 at 0.1724 0.4122 0.8374
O ×16 at 0.0707 0.4934 0.6141
O ×16 at 0.4678 0.4338 0.1766
O ×16 at 0.0510 0.4008 0.0703
O ×16 at 0.1964 0.4821 0.8753
O ×16 at 0.4328 0.3931 0.8892
Volume 842.8 Å³ per formula unit, formation energy -188.60 eV per formula unit

---

Pd2Sn
Space group Pnma (No. 62), 12 atoms in the conventional cell
Cell: a = 5.609 Å, b = 4.290 Å, c = 8.077 Å
Sn ×4 at 0.2979 0.7500 0.8885; neighbours 10 Pd at 2.65–3.00 Å
Pd ×4 at 0.9505 0.7500 0.2891; neighbours 5 Sn at 2.69–2.93 Å, 8 Pd at 2.87–3.09 Å
Pd ×4 at 0.8273 0.7500 0.9397; neighbours 5 Sn at 2.65–3.00 Å, 8 Pd at 2.91–3.09 Å
Volume 48.6 Å³ per formula unit, formation energy -1.96 eV per formula unit

---

LiFePO4
Space group P2_1/c (No. 14), 56 atoms in the conventional cell
Cell: a = 7.414 Å, b = 4.755 Å, c = 17.594 Å, β = 90.22 °
Li ×4 at 0.3688 0.3267 0.2724; neighbours 4 O at 1.84–2.09 Å
Li ×4 at 0.1608 0.7489 0.0200; neighbours 4 O at 1.88–2.09 Å
Fe ×4 at 0.4771 0.2514 0.0902; neighbours 5 O at 2.05–2.22 Å
Fe ×4 at 0.9976 0.9011 0.3275; neighbours 4 O at 1.97–2.08 Å
P ×4 at 0.2566 0.9122 0.1794; neighbours 4 O at 1.52–1.57 Å
P ×4 at 0.2598 0.2026 0.4320; neighbours 4 O at 1.53–1.56 Å
O ×4 at 0.4362 0.0460 0.2023; neighbours 1 P at 1.53 Å, 2 Li at 1.84–1.89 Å, 1 Fe at 2.22 Å
O ×4 at 0.3218 0.0687 0.5069; neighbours 1 P at 1.53 Å, 1 Li at 1.94 Å, 1 Fe at 2.05 Å
O ×4 at 0.3678 0.0731 0.3663; neighbours 1 P at 1.54 Å, 1 Li at 2.05 Å, 1 Fe at 2.06 Å
O ×4 at 0.2318 0.0016 0.0967; neighbours 1 P at 1.53 Å, 1 Li at 1.88 Å, 1 Fe at 2.18 Å
O ×4 at 0.2468 0.5968 0.1935; neighbours 1 P at 1.52 Å, 1 Fe at 2.07 Å, 1 Li at 2.09 Å
O ×4 at 0.2804 0.5233 0.4321; neighbours 1 P at 1.53 Å, 1 Li at 2.09 Å, 1 Fe at 2.14 Å
O ×4 at 0.1023 0.0566 0.2266; neighbours 1 P at 1.57 Å, 2 Fe at 2.03–2.08 Å
O ×4 at 0.0597 0.1134 0.4200; neighbours 1 P at 1.56 Å, 1 Fe at 1.97 Å, 1 Li at 2.05 Å
Volume 77.5 Å³ per formula unit, formation energy -16.13 eV per formula unit

---

Na5LaMo4O16
Space group I4_1/a (No. 88), 104 atoms in the conventional cell, origin choice 2
Cell: a = 11.533 Å, c = 11.497 Å
Na ×16 at 0.7962 0.6265 0.0904; neighbours 6 O at 2.28–2.58 Å
Na ×4 at 0.0000 0.7500 0.3750; neighbours 4 O at 2.44 Å
La ×4 at 0.5000 0.7500 0.6250; neighbours 8 O at 2.48 Å
Mo ×16 at 0.5972 0.5711 0.3565; neighbours 4 O at 1.74–1.79 Å
O ×16 at 0.5881 0.9371 0.5649; neighbours 1 Mo at 1.79 Å, 1 Na at 2.35 Å, 1 La at 2.48 Å
O ×16 at 0.6162 0.1902 0.5471; neighbours 1 Mo at 1.78 Å, 1 Na at 2.40 Å, 1 La at 2.49 Å
O ×16 at 0.9723 0.6014 0.2267; neighbours 1 Mo at 1.76 Å, 3 Na at 2.41–2.58 Å
O ×16 at 0.7166 0.5714 0.2636; neighbours 1 Mo at 1.74 Å, 2 Na at 2.28–2.45 Å
Volume 382.3 Å³ per formula unit, formation energy -61.16 eV per formula unit

---

FeZr6Sn2H10
Space group P-62c (No. 190), 38 atoms in the conventional cell
Cell: a = 8.060 Å, c = 7.296 Å
Zr ×6 at 0.7440 0.0000 0.5000; neighbours 7 H at 2.06–2.15 Å
Zr ×6 at 0.4210 0.0474 0.7500; neighbours 5 H at 2.08–2.12 Å
Fe ×2 at 0.0000 0.0000 0.7500; neighbours 5 H at 1.68–1.82 Å
Sn ×4 at 0.3333 0.6667 0.5432; neighbours 1 Sn at 3.02 Å
H ×6 at 0.2773 0.0000 0.5000; neighbours 4 Zr at 2.09–2.15 Å
H ×6 at 0.4022 0.2951 0.7500; neighbours 4 Zr at 2.08–2.11 Å
H ×6 at 0.1218 0.2404 0.7500; neighbours 1 Fe at 1.68 Å, 3 Zr at 2.09–2.12 Å
H ×2 at 0.0000 0.0000 0.5000; neighbours 2 Fe at 1.82 Å, 3 Zr at 2.06 Å
Volume 205.2 Å³ per formula unit, formation energy -9.21 eV per formula unit

---

SrAs2O8
Space group P-1 (No. 2), 22 atoms in the conventional cell
Cell: a = 7.181 Å, b = 7.197 Å, c = 7.243 Å, α = 103.28 °, β = 103.19 °, γ = 119.27 °
Sr ×2 at 0.8184 0.0573 0.1769; neighbours 10 O at 2.43–3.20 Å
As ×2 at 0.5877 0.4699 0.3025; neighbours 4 O at 1.62–1.81 Å
As ×2 at 0.8522 0.2102 0.7223; neighbours 4 O at 1.62–1.79 Å
O ×2 at 0.5698 0.2533 0.1410; neighbours 1 As at 1.65 Å, 2 Sr at 2.58–2.77 Å
O ×2 at 0.7101 0.4883 0.5575; neighbours 1 O at 1.46 Å, 1 As at 1.80 Å, 1 Sr at 3.03 Å
O ×2 at 0.6581 0.7114 0.2776; neighbours 1 As at 1.62 Å, 1 Sr at 2.54 Å
O ×2 at 0.2983 0.3364 0.3022; neighbours 1 O at 1.46 Å, 1 As at 1.81 Å, 1 Sr at 2.77 Å
O ×2 at 0.5409 0.0151 0.6085; neighbours 1 O at 1.47 Å, 1 As at 1.79 Å, 1 Sr at 3.20 Å
O ×2 at 0.9369 0.1045 0.8726; neighbours 1 As at 1.63 Å, 2 Sr at 2.57 Å
O ×2 at 0.9430 0.2682 0.5441; neighbours 1 As at 1.62 Å, 1 Sr at 2.43 Å
O ×2 at 0.9245 0.4788 0.8980; neighbours 1 O at 1.48 Å, 1 As at 1.79 Å, 1 Sr at 3.18 Å
Volume 145.5 Å³ per formula unit, formation energy -15.11 eV per formula unit